## Crystal structures (calculated, machine-learned potential, ±3 kJ/mol per atom)

### AlW2O4
Space group C2 (No. 5), 28 atoms in the conventional cell
Cell: a = 7.449 Å, b = 9.921 Å, c = 5.231 Å, β = 129.08 °
Al ×2 at 0.0000 0.0718 0.5000; neighbours 6 O at 1.86–1.97 Å
Al ×2 at 0.5000 0.4379 0.0000; neighbours 6 O at 1.83–1.97 Å
W ×4 at 0.0065 0.4869 0.2316; neighbours 4 O at 2.06–2.18 Å, 3 W at 2.36–2.87 Å
W ×4 at 0.2227 0.2598 0.2252; neighbours 4 O at 1.91–2.10 Å, 2 W at 2.59–2.78 Å
O ×4 at 0.8258 0.0802 0.0240; neighbours 2 Al at 1.95–1.97 Å, 2 W at 2.10–2.14 Å
O ×4 at 0.6550 0.4219 0.4606; neighbours 2 Al at 1.91–1.97 Å, 2 W at 2.06 Å
O ×4 at 0.7353 0.3433 0.0634; neighbours 1 Al at 1.83 Å, 2 W at 1.91–2.15 Å
O ×4 at 0.2461 0.1531 0.5503; neighbours 1 Al at 1.86 Å, 2 W at 1.92–2.18 Å
Volume 75.0 Å³ per formula unit, formation energy −1296 kJ/mol

---

### Na6Sc4Ga4Si3S9O48
Space group P1 (No. 1), 222 atoms in the conventional cell
Cell: a = 8.627 Å, b = 14.928 Å, c = 22.003 Å, α = 90.23 °, β = 90.71 °, γ = 90.03 °
Na: neighbours 6 to 8 O at 2.20–3.01 Å
Sc: neighbours 6 O at 1.86–2.32 Å
Ga: neighbours 5 to 6 O at 1.76–2.29 Å
Si: neighbours 4 O at 1.60–1.65 Å
S: neighbours 4 O at 1.44–1.49 Å
O: neighbours 0 to 1 Si at 1.60–1.65 Å, 0 to 1 Ga at 1.76–2.29 Å, 0 to 2 Na at 2.20–3.01 Å, 0 to 1 S at 1.44–1.49 Å, 0 to 1 Sc at 1.86–2.32 Å
Volume 944.5 Å³ per formula unit, formation energy −16428 kJ/mol

---

### Pb4Zr2Sb2O13
Space group Imm2 (No. 44), 42 atoms in the conventional cell
Cell: a = 7.493 Å, b = 7.526 Å, c = 10.610 Å
Zr ×4 at 0.5000 0.2519 0.0003; neighbours 6 O at 2.04–2.11 Å
Sb ×4 at 0.2505 0.5000 0.7505; neighbours 6 O at 1.96–2.00 Å
Pb ×4 at 0.0000 0.7519 0.9998; neighbours 7 O at 2.29–2.72 Å
Pb ×4 at 0.2461 0.5000 0.2531; neighbours 7 O at 2.32–2.72 Å
O ×2 at 0.0000 0.5000 0.4130; neighbours 2 Zr at 2.11 Å, 2 Pb at 2.51 Å
O ×2 at 0.0000 0.5000 0.8164; neighbours 2 Sb at 2.00 Å, 2 Pb at 2.72 Å
O ×8 at 0.7065 0.1891 0.1266; neighbours 1 Sb at 1.97 Å, 1 Zr at 2.10 Å, 2 Pb at 2.62–2.72 Å
O ×2 at 0.5000 0.5000 0.0772; neighbours 2 Zr at 2.04 Å, 2 Pb at 2.67 Å
O ×2 at 0.5000 0.5000 0.6866; neighbours 2 Sb at 1.99 Å, 2 Pb at 2.72 Å
O ×8 at 0.2962 0.3128 0.8743; neighbours 1 Sb at 1.96 Å, 1 Zr at 2.08 Å, 2 Pb at 2.63–2.70 Å
O ×2 at 0.0000 0.5000 0.1211; neighbours 4 Pb at 2.29–2.32 Å
Volume 299.2 Å³ per formula unit, formation energy −4302 kJ/mol

---

### KCeEuWO6
Space group F-43m (No. 216), 40 atoms in the conventional cell
Cell: a = 8.437 Å
K ×4 at 0.0000 0.0000 0.0000; neighbours 12 O at 2.99 Å
Ce ×4 at 0.2500 0.7500 0.2500; neighbours 6 O at 2.30 Å
Eu ×4 at 0.5000 0.5000 0.5000; neighbours 12 O at 2.99 Å
W ×4 at 0.2500 0.2500 0.2500; neighbours 6 O at 1.92 Å
O ×24 at 0.0230 0.2500 0.2500; neighbours 1 W at 1.92 Å, 1 Ce at 2.30 Å, 2 Eu at 2.99 Å, 2 K at 2.99 Å
Volume 150.1 Å³ per formula unit, formation energy −2744 kJ/mol
Same arrangement of atoms: BaEuDyVO6, NaSrCeMnO6, SrCoTbNdO6, BaZnLaTaO6

---

### Li3Mn3P4O16
Space group C2/c (No. 15), 104 atoms in the conventional cell
Cell: a = 18.188 Å, b = 6.719 Å, c = 10.294 Å, β = 91.83 °
Li ×8 at 0.9278 0.9219 0.9459; neighbours 4 O at 1.87–2.40 Å
Li ×4 at 0.0000 0.4582 0.7500; neighbours 4 O at 1.93–2.16 Å
Mn ×8 at 0.8438 0.4789 0.2585; neighbours 6 O at 1.90–2.25 Å
Mn ×4 at 0.7500 0.2500 0.0000; neighbours 6 O at 1.87–2.12 Å
P ×8 at 0.9201 0.3305 0.0064; neighbours 4 O at 1.49–1.55 Å
P ×8 at 0.6971 0.5254 0.7476; neighbours 4 O at 1.49–1.61 Å
O ×8 at 0.9160 0.5170 0.3933; neighbours 1 P at 1.55 Å, 1 Mn at 1.90 Å, 1 Li at 2.16 Å
O ×8 at 0.7432 0.9772 0.6418; neighbours 1 P at 1.58 Å, 2 Mn at 1.94–2.12 Å
O ×8 at 0.8459 0.2064 0.7195; neighbours 1 P at 1.49 Å, 1 Mn at 2.15 Å
O ×8 at 0.9846 0.8045 0.4919; neighbours 1 P at 1.49 Å, 2 Li at 1.87–2.15 Å
O ×8 at 0.7595 0.4342 0.1430; neighbours 1 P at 1.61 Å, 2 Mn at 1.93 Å
O ×8 at 0.5789 0.9455 0.3634; neighbours 1 P at 1.55 Å, 1 Mn at 1.93 Å, 1 Li at 1.93 Å
O ×8 at 0.8489 0.8508 0.7981; neighbours 1 P at 1.51 Å, 1 Li at 2.11 Å, 1 Mn at 2.25 Å
O ×8 at 0.6492 0.3032 0.9986; neighbours 1 P at 1.55 Å, 1 Mn at 1.87 Å, 1 Li at 2.40 Å
Volume 314.3 Å³ per formula unit, formation energy −6083 kJ/mol

---

### MgV4O10
Space group P1 (No. 1), 15 atoms in the conventional cell
Cell: a = 4.938 Å, b = 5.120 Å, c = 8.791 Å, α = 85.98 °, β = 85.50 °, γ = 67.79 °
Mg ×1 at 0.5823 0.1752 0.5003; neighbours 5 O at 1.99–2.09 Å
V ×1 at 0.5020 0.1147 0.8972; neighbours 5 O at 1.62–2.09 Å
V ×1 at 0.9046 0.4582 0.6818; neighbours 5 O at 1.67–2.20 Å, 1 V at 2.85 Å
V ×1 at 0.0673 0.6380 0.3867; neighbours 5 O at 1.64–2.06 Å, 1 V at 2.85 Å
V ×1 at 0.9511 0.2055 0.1526; neighbours 4 O at 1.67–1.76 Å
O ×1 at 0.6903 0.2607 0.0222; neighbours 2 V at 1.72–1.85 Å
O ×1 at 0.6421 0.7985 0.8334; neighbours 2 V at 1.62–2.20 Å
O ×1 at 0.1362 0.3622 0.8228; neighbours 2 V at 1.67–1.91 Å
O ×1 at 0.6528 0.2996 0.7061; neighbours 2 V at 1.72–2.09 Å, 1 Mg at 2.06 Å
O ×1 at 0.1306 0.2804 0.5255; neighbours 2 V at 1.77–2.06 Å, 1 Mg at 2.08 Å
O ×1 at 0.8184 0.7783 0.5624; neighbours 2 V at 1.81–1.90 Å, 1 Mg at 1.99 Å
O ×1 at 0.4163 0.5784 0.3942; neighbours 1 V at 1.64 Å, 1 Mg at 2.09 Å
O ×1 at 0.8621 0.0272 0.3150; neighbours 2 V at 1.76–1.95 Å, 1 Mg at 2.04 Å
O ×1 at 0.9678 0.5093 0.2111; neighbours 2 V at 1.70–1.89 Å
O ×1 at 0.2814 0.0184 0.0745; neighbours 2 V at 1.67–1.97 Å
Volume 204.9 Å³ per formula unit, formation energy −3526 kJ/mol